Relaxed crystal structure (calculated, from a machine-learned potential, ±0.05 eV/atom)

Ta2FeB2
Space group P4/mbm (No. 127), 10 atoms in the conventional cell
Cell: a = 5.878 Å, c = 3.244 Å
Ta ×4; neighbours 6 B at 2.38 Å, 4 Fe at 2.70 Å, 7 Ta at 3.01–3.24 Å
Fe ×2; neighbours 4 B at 2.39 Å, 8 Ta at 2.70 Å, 2 Fe at 3.24 Å
B ×4; neighbours 1 B at 1.81 Å, 6 Ta at 2.38 Å, 2 Fe at 2.39 Å
Volume 56.0 Å³ per formula unit, formation energy -0.713 eV/atom